# Mixtures of solids and their lowest-energy products at 0 K (calculated)

2 RuBr3 + 3 Cd -> 2 Ru + 3 CdBr2   −153 ± 5 kcal/mol
AsBr3 + CuBr2: no products of lower energy found
PbSe + Li2Se: no products of lower energy found
3 RuTe2 + 4 Sc -> 3 Ru + 2 Sc2Te3   −239 ± 11 kcal/mol
FeI2 + PbI2: no products of lower energy found
Hf3N4 + NdN: no products of lower energy found
SnSe2 + Mo -> Sn + MoSe2   −23 ± 4 kcal/mol
ThI4 + AsI3: no products of lower energy found